## Crystal structure (computed, machine-learned potential, ±0.03 eV per atom)

Li6V3W3O16
Space group P1 (No. 1), 28 atoms in the conventional cell
Cell: a = 5.793 Å, b = 5.878 Å, c = 9.971 Å, α = 87.01 °, β = 89.93 °, γ = 60.79 °
Li ×1 at 0.6529 0.6922 0.5257
Li ×1 at 0.6725 0.6741 0.8888
Li ×1 at 0.9983 0.0050 0.9949
Li ×1 at 0.9729 0.0376 0.4929
Li ×1 at 0.3224 0.3556 0.0181
Li ×1 at 0.3397 0.3199 0.3998
V ×1 at 0.8425 0.3176 0.2081
V ×1 at 0.6759 0.1421 0.7143
V ×1 at 0.1451 0.1857 0.7118
W ×1 at 0.8192 0.8151 0.2158
W ×1 at 0.3673 0.8150 0.2157
W ×1 at 0.1929 0.6465 0.7131
O ×1 at 0.8471 0.8502 0.6084
O ×1 at 0.5171 0.9678 0.3410
O ×1 at 0.6699 0.6618 0.0867
O ×1 at 0.0168 0.9689 0.3167
O ×1 at 0.0050 0.9756 0.8161
O ×1 at 0.2940 0.8635 0.6086
O ×1 at 0.9855 0.5012 0.3189
O ×1 at 0.5129 0.5008 0.3175
O ×1 at 0.1529 0.6943 0.1075
O ×1 at 0.8168 0.3246 0.6114
O ×1 at 0.4856 0.5004 0.8237
O ×1 at 0.0232 0.4985 0.8202
O ×1 at 0.3202 0.3655 0.5989
O ×1 at 0.6904 0.1407 0.1094
O ×1 at 0.4905 0.0388 0.8146
O ×1 at 0.1707 0.1412 0.1093
Volume 295.8 Å³ per formula unit, formation energy -65.23 eV per formula unit